Crystal structure (computed, from a machine-learned potential, ±3 kJ/mol per atom)

### Cs2KTiO2F3
Space group Fmm2 (No. 42), 36 atoms in the conventional cell
Cell: a = 8.358 Å, b = 9.144 Å, c = 9.747 Å
Cs ×8 at 0.7500 0.2500 0.7632; neighbours 4 O at 2.87–4.02 Å, 6 F at 2.98–3.48 Å
K ×4 at 0.5000 0.0000 0.9886; neighbours 3 F at 2.58–2.62 Å, 2 O at 2.76 Å
Ti ×4 at 0.5000 0.0000 0.5221; neighbours 2 O at 1.74 Å, 3 F at 1.97–2.03 Å
O ×8 at 0.1775 0.0000 0.9294; neighbours 1 Ti at 1.74 Å, 1 K at 2.76 Å, 4 Cs at 2.87–4.02 Å
F ×8 at 0.0000 0.2800 0.5476; neighbours 1 Ti at 2.03 Å, 1 K at 2.62 Å, 4 Cs at 2.98–3.48 Å
F ×4 at 0.5000 0.0000 0.7243; neighbours 1 Ti at 1.97 Å, 1 K at 2.58 Å, 4 Cs at 3.12 Å
Volume 186.2 Å³ per formula unit, formation energy -2565 kJ/mol